Isostructural LiGaE4, E = Cl, Br and I, P2_1/c (No. 14) (calculated, ±0.7 kcal/mol per atom)

| compound | a (Å) | b (Å) | c (Å) | β (°) | volume per formula unit (Å³) | E–Ga distance (Å) | formation energy from the elements (kcal/mol) |
| --- | --- | --- | --- | --- | --- | --- | --- |
| LiGaCl4 | 6.948 | 6.326 | 12.691 | 93.1 | 139.3 | 2.16 | -229 |
| LiGaBr4 | 7.353 | 6.723 | 13.448 | 92.9 | 166.0 | 2.31 | -177 |
| LiGaI4 | 7.987 | 7.282 | 14.569 | 92.7 | 211.6 | 2.53 | -123 |

* * *

Isostructural LiGd2T, T = Al, In and Tl, Fm-3m (No. 225) (±1.2 kcal/mol per atom)

compound  a (Å)  volume per formula unit (Å³)  T–Gd distance (Å)  formation energy from the elements (kcal/mol)
LiGd2Al   7.319  98.0                          3.17               -21
LiGd2In   7.476  104.5                         3.24               -30
LiGd2Tl   7.483  104.8                         3.24               -27

* * *

Isostructural LiXGe, X = Pr, Sm, Gd, Tb, Ho and Yb, P-62m (No. 189) (±0.05 eV/atom)

{"compound": "LiPrGe", "a (Å)": "7.276", "c (Å)": "4.345", "volume per formula unit (Å³)": "66.4", "formation energy (eV/atom)": "-0.755"}
{"compound": "LiSmGe", "a (Å)": "7.157", "c (Å)": "4.294", "volume per formula unit (Å³)": "63.5", "formation energy (eV/atom)": "-0.759"}
{"compound": "LiGdGe", "a (Å)": "7.098", "c (Å)": "4.265", "volume per formula unit (Å³)": "62.0", "formation energy (eV/atom)": "-0.765"}
{"compound": "LiTbGe", "a (Å)": "7.050", "c (Å)": "4.243", "volume per formula unit (Å³)": "60.9", "formation energy (eV/atom)": "-0.776"}
{"compound": "LiHoGe", "a (Å)": "6.985", "c (Å)": "4.213", "volume per formula unit (Å³)": "59.3", "formation energy (eV/atom)": "-0.786"}
{"compound": "LiYbGe", "a (Å)": "6.969", "c (Å)": "4.201", "volume per formula unit (Å³)": "58.9", "formation energy (eV/atom)": "-0.568"}

* * *

Isostructural LiR2N3, R = Ti, Zr and Hf, Cmcm (No. 63) (±0.05 eV per atom)

compound  a (Å)   b (Å)  c (Å)  volume per formula unit (Å³)  R–N distance (Å)  energy of formation (eV per formula unit)
LiTi2N3   10.309  6.223  4.130  66.2                          1.86              -8.18
LiZr2N3   11.365  6.580  4.385  82.0                          2.01              -8.73
LiHf2N3   11.277  6.583  4.343  80.6                          2.01              -9.22